# Crystal structure (calculated, ±0.7 kcal/mol per atom)

### NaInMo2O8
Space group P-1 (No. 2), 48 atoms in the conventional cell
Cell: a = 7.141 Å, b = 7.155 Å, c = 14.603 Å, α = 91.87 °, β = 91.70 °, γ = 99.15 °
Na ×2 at 0.6739 0.5232 0.8758; neighbours 6 O at 2.29–2.92 Å
Na ×2 at 0.3154 0.9583 0.3865; neighbours 5 O at 2.20–2.45 Å
In ×2 at 0.3063 0.6784 0.6096; neighbours 6 O at 2.11–2.18 Å
In ×2 at 0.2807 0.1854 0.9142; neighbours 6 O at 2.12–2.14 Å
Mo ×2 at 0.7623 0.5335 0.6194; neighbours 4 O at 1.71–1.79 Å
Mo ×2 at 0.2295 0.6636 0.8632; neighbours 4 O at 1.70–1.81 Å
Mo ×2 at 0.7526 0.0480 0.8833; neighbours 4 O at 1.71–1.81 Å
Mo ×2 at 0.2253 0.1582 0.6487; neighbours 4 O at 1.70–1.81 Å
O ×2 at 0.3171 0.3830 0.6073; neighbours 1 Mo at 1.77 Å, 1 In at 2.13 Å
O ×2 at 0.2963 0.5710 0.2792; neighbours 1 Mo at 1.71 Å, 1 Na at 2.36 Å
O ×2 at 0.9913 0.5889 0.8491; neighbours 1 Mo at 1.70 Å, 1 Na at 2.29 Å
O ×2 at 0.2769 0.6574 0.4650; neighbours 1 Mo at 1.79 Å, 1 In at 2.11 Å, 1 Na at 2.45 Å
O ×2 at 0.3867 0.2921 0.4009; neighbours 1 Mo at 1.79 Å, 1 In at 2.18 Å, 1 Na at 2.36 Å
O ×2 at 0.6442 0.0198 0.3955; neighbours 1 Mo at 1.81 Å, 1 In at 2.14 Å, 1 Na at 2.32 Å
O ×2 at 0.2365 0.1677 0.7697; neighbours 1 Mo at 1.77 Å, 1 In at 2.12 Å
O ×2 at 0.7547 0.9869 0.7695; neighbours 1 Mo at 1.71 Å, 1 Na at 2.38 Å
O ×2 at 0.3352 0.6899 0.7551; neighbours 1 Mo at 1.77 Å, 1 In at 2.13 Å
O ×2 at 0.7348 0.1137 0.0761; neighbours 1 Mo at 1.78 Å, 1 In at 2.13 Å
O ×2 at 0.6920 0.8264 0.9397; neighbours 1 Mo at 1.81 Å, 1 In at 2.14 Å, 1 Na at 2.32 Å
O ×2 at 0.6672 0.5122 0.0753; neighbours 1 Mo at 1.81 Å, 1 In at 2.14 Å, 2 Na at 2.53–2.92 Å
O ×2 at 0.9808 0.1677 0.9191; neighbours 1 Mo at 1.77 Å, 1 In at 2.13 Å
O ×2 at 0.9956 0.0996 0.6096; neighbours 1 Mo at 1.70 Å, 1 Na at 2.20 Å
O ×2 at 0.0047 0.6407 0.6226; neighbours 1 Mo at 1.78 Å, 1 In at 2.14 Å
O ×2 at 0.4204 0.7976 0.1032; neighbours 1 Mo at 1.79 Å, 1 In at 2.14 Å, 1 Na at 2.32 Å
Volume 183.9 Å³ per formula unit, formation energy -561 kcal/mol